Mixtures of solids and their lowest-energy products at 0 K (computed, from a machine-learned potential)

H2S + 2 Na ⟶ H2 + Na2S   -316 ± 30 kJ/mol
TbF3 + Tl: no products of lower energy found
Nd2O3 + Hg: no products of lower energy found
EuBr3 + GaBr3: no products of lower energy found
Al2O3 + Tl2O: no products of lower energy found
Yb2Se3 + 2 Ce ⟶ Yb + 2 CeSe + YbSe   -335 ± 30 kJ/mol

* * *

Crystal structures of H4SO5 (±6 kJ/mol)

a) P1, 92.6 Å³ per formula unit, energy above the lowest 7.3 kJ/mol
   H: 1 O at 0.98–1.03 Å
   S: 4 O at 1.44–1.56 Å
   O: 0 to 1 S at 1.44–1.56 Å, 0 to 3 H at 0.98–1.03 Å
b) P1, 92.5 Å³ per formula unit, energy above the lowest 14.8 kJ/mol
   H: 1 O at 0.99–1.03 Å
   S: 4 O at 1.42–1.60 Å
   O: 0 to 3 H at 0.99–1.03 Å, 0 to 1 S at 1.42–1.60 Å
c) P2_1/c, 94.1 Å³ per formula unit, energy above the lowest 0.0 kJ/mol
   H: 1 O at 0.99–1.01 Å
   S: 4 O at 1.45–1.56 Å
   O: 0 to 1 S at 1.45–1.56 Å, 0 to 3 H at 0.99–1.01 Å

* * *

Crystal structures of H3S (±3 kJ/mol)

A) Imm2, 36.9 Å³ per formula unit, relative energy 204.3 kJ/mol; a = 4.163 Å, b = 4.722 Å, c = 3.752 Å
   H: 0 to 1 S at 1.36 Å
   S: 2 H at 1.36 Å

B) P1, 53.5 Å³ per formula unit, relative energy 0.0 kJ/mol; a = 6.674 Å, b = 7.954 Å, c = 8.062 Å, α = 89.9 °, β = 88.9 °, γ = 90.0 °
   H: 0 to 1 S at 1.34 Å
   S: 2 H at 1.34 Å

C) P1, 53.7 Å³ per formula unit, relative energy 0.2 kJ/mol; a = 6.553 Å, b = 8.039 Å, c = 8.157 Å, α = 90.0 °, β = 89.7 °, γ = 90.0 °
   H: 0 to 1 S at 1.34 Å
   S: 2 H at 1.34 Å

D) R3m, 30.8 Å³ per formula unit, relative energy 233.8 kJ/mol; a = 5.629 Å, c = 3.368 Å
   H: 1 S at 1.44 Å
   S: 3 H at 1.44 Å

* * *

Numbers of S neighbours of H, 193 sites with S alone

{"neighbours": "1", "share": "100%"}